## Crystal structures of Cu3AlV4O12 (computed, from a machine-learned potential, ±7 meV/atom)

A) P1, 195.4 Å³ per formula unit, relative energy 2 meV/atom; a = 6.178 Å, b = 6.279 Å, c = 6.299 Å, α = 109.5 °, β = 108.3 °, γ = 107.3 °
   Al: 5 O at 1.80–1.98 Å
   V: 6 O at 1.75–2.16 Å
   Cu: 4 O at 1.88–2.10 Å
   O: 2 V at 1.75–2.16 Å, 1 Cu at 1.88–2.10 Å, 0 to 1 Al at 1.80–1.98 Å

B) Imm2, 199.7 Å³ per formula unit, relative energy 0 meV/atom; a = 7.220 Å, b = 7.412 Å, c = 7.464 Å
   Al: 4 O at 1.76–1.88 Å
   V: 6 O at 1.69–2.24 Å
   Cu: 4 O at 1.92–2.14 Å
   O: 2 V at 1.69–2.24 Å, 1 Cu at 1.92–2.14 Å, 0 to 1 Al at 1.76–1.88 Å

## Crystal structures of Cu3Cr2O12F12 (±4 kcal/mol)

a) P-1, 356.5 Å³ per formula unit, energy above the lowest 4.4 kcal/mol; a = 7.235 Å, b = 7.413 Å, c = 7.661 Å, α = 97.7 °, β = 93.8 °, γ = 117.8 °
   Cr: 6 F at 1.78–1.97 Å
   Cu: 2 to 4 F at 1.84–1.93 Å, 0 to 2 O at 1.97–2.01 Å
   O: 1 O at 1.21 Å, 0 to 1 Cu at 1.97–2.01 Å
   F: 0 to 1 Cu at 1.84–1.93 Å, 1 Cr at 1.78–1.97 Å
b) P-1, 357.6 Å³ per formula unit, energy above the lowest 0.0 kcal/mol; a = 7.134 Å, b = 7.348 Å, c = 7.716 Å, α = 79.7 °, β = 90.0 °, γ = 64.4 °
   Cr: 6 F at 1.77–1.97 Å
   Cu: 2 to 4 F at 1.85–1.96 Å, 0 to 2 O at 1.98–2.01 Å
   O: 1 O at 1.19–1.21 Å, 0 to 1 Cu at 1.98–2.01 Å
   F: 0 to 1 Cu at 1.85–1.96 Å, 1 Cr at 1.77–1.97 Å

## Crystal structures of Cu3FeS8 (±7 meV/atom)

a) R-3, 182.3 Å³ per formula unit, energy above the lowest 0 meV/atom; a = 7.984 Å, c = 9.906 Å
   Fe (0.000, 0.000, 0.000): 6 S at 2.30 Å
   Cu (0.833, 0.667, 0.667): 6 S at 2.39–2.45 Å
   S (0.108, 0.412, 0.793): 1 S at 2.07 Å, 1 Fe at 2.30 Å, 2 Cu at 2.43–2.45 Å
   S (0.667, 0.333, 0.935): 1 S at 2.01 Å, 3 Cu at 2.39 Å
b) P2_1/c, 183.1 Å³ per formula unit, energy above the lowest 5 meV/atom; a = 5.640 Å, b = 5.650 Å, c = 12.761 Å, β = 115.8 °
   Fe (0.000, 0.500, 0.500): 6 S at 2.29 Å
   Cu (0.750, 0.499, 0.752): 6 S at 2.36–2.49 Å
   Cu (0.500, 0.500, 0.000): 6 S at 2.42–2.46 Å
   S (0.053, 0.381, 0.952): 1 S at 2.07 Å, 1 Fe at 2.29 Å, 2 Cu at 2.42–2.47 Å
   S (0.570, 0.402, 0.451): 1 S at 2.06 Å, 1 Fe at 2.30 Å, 2 Cu at 2.43–2.49 Å
   S (0.601, 0.395, 0.202): 1 S at 2.03 Å, 3 Cu at 2.36–2.46 Å
   S (0.090, 0.404, 0.689): 1 S at 2.03 Å, 1 Fe at 2.30 Å, 2 Cu at 2.44–2.46 Å